Relaxed crystal structures (calculated, ±5 kJ/mol per atom)

### NaH4C2N2IO2
Space group P2_1/c (No. 14), 24 atoms in the conventional cell
Cell: a = 10.443 Å, b = 4.656 Å, c = 7.204 Å, β = 99.63 °
Na ×2 at 0.0000 0.0000 0.0000; neighbours 4 O at 2.38 Å, 2 N at 2.61 Å
H ×4 at 0.8375 0.3801 0.1602; neighbours 1 O at 0.97 Å
H ×4 at 0.8492 0.1005 0.2799; neighbours 1 O at 0.97 Å
C ×4 at 0.6902 0.7113 0.4587; neighbours 1 N at 1.17 Å, 1 I at 2.28 Å
I ×2 at 0.5000 0.5000 0.5000; neighbours 2 C at 2.28 Å
N ×4 at 0.7897 0.8119 0.4409; neighbours 1 C at 1.17 Å, 1 Na at 2.61 Å
O ×4 at 0.8993 0.2467 0.2277; neighbours 2 H at 0.97 Å, 2 Na at 2.38 Å
Volume 172.7 Å³ per formula unit, formation energy -587 kJ/mol

---

### Bi9Ir2I3
Space group Pnma (No. 62), 112 atoms in the conventional cell
Cell: a = 26.714 Å, b = 13.924 Å, c = 9.492 Å
Bi ×8 at 0.5406 0.9615 0.2577; neighbours 2 Ir at 2.84 Å, 2 I at 3.54–3.61 Å
Bi ×8 at 0.0817 0.4721 0.9674; neighbours 2 Ir at 2.80 Å, 3 I at 3.61–3.66 Å
Bi ×4 at 0.4162 0.2500 0.4882; neighbours 2 Ir at 2.84 Å, 1 I at 3.62 Å
Bi ×8 at 0.2878 0.9662 0.6297; neighbours 2 Ir at 2.81–2.83 Å, 2 I at 3.59–3.61 Å
Bi ×4 at 0.6716 0.2500 0.1339; neighbours 2 Ir at 2.87 Å, 3 Bi at 3.19–3.24 Å
Bi ×8 at 0.1793 0.6359 0.8736; neighbours 1 Ir at 2.81 Å, 2 I at 3.67–3.80 Å
Bi ×8 at 0.4235 0.6379 0.9868; neighbours 1 Ir at 2.79 Å, 3 Bi at 3.12–3.19 Å, 3 I at 3.50–3.74 Å
Bi ×8 at 0.3320 0.0334 0.8989; neighbours 2 Ir at 2.81–2.85 Å, 3 I at 3.58–3.80 Å
Bi ×4 at 0.7098 0.7500 0.3440; neighbours 2 Ir at 2.88 Å, 3 I at 3.59–3.67 Å
Bi ×4 at 0.5422 0.2500 0.2881; neighbours 2 Ir at 2.90 Å, 3 Bi at 3.17–3.24 Å, 3 I at 3.69 Å
Bi ×4 at 0.6040 0.7500 0.1727; neighbours 2 Ir at 2.86 Å, 3 I at 3.74–3.78 Å
Bi ×4 at 0.3545 0.7500 0.5330; neighbours 2 Ir at 2.84 Å, 2 Bi at 3.24 Å, 4 I at 3.49–3.73 Å
Ir ×8 at 0.3653 0.3975 0.6371; neighbours 8 Bi at 2.81–2.88 Å, 1 Ir at 2.98 Å
Ir ×8 at 0.6178 0.1012 0.2777; neighbours 8 Bi at 2.79–2.90 Å, 1 Ir at 2.98 Å
I ×8 at 0.9392 0.3953 0.3592; neighbours 6 Bi at 3.54–3.80 Å
I ×8 at 0.6777 0.3952 0.7840; neighbours 7 Bi at 3.50–3.73 Å
I ×4 at 0.2236 0.7500 0.5320; neighbours 9 Bi at 3.49–3.80 Å
I ×4 at 0.5342 0.2500 0.6757; neighbours 9 Bi at 3.57–3.74 Å
Volume 441.3 Å³ per formula unit, formation energy -132 kJ/mol